Relaxed crystal structures (computed, machine-learned potential, ±1.2 kcal/mol per atom)

### La4Co2Sn5
Space group C2/m (No. 12), 22 atoms in the conventional cell
Cell: a = 14.195 Å, b = 4.594 Å, c = 11.013 Å, β = 128.59 °
La ×4 at 0.5597 0.5000 0.2195; neighbours 8 Sn at 3.22–3.68 Å, 3 Co at 3.32–3.62 Å, 7 La at 3.90–4.59 Å
La ×4 at 0.1684 0.5000 0.7865; neighbours 2 Co at 3.22 Å, 7 Sn at 3.24–3.56 Å, 9 La at 3.90–5.00 Å
Co ×4 at 0.2255 0.0000 0.6363; neighbours 5 Sn at 2.55–2.69 Å, 5 La at 3.22–3.62 Å
Sn ×4 at 0.3476 0.0000 0.5231; neighbours 3 Co at 2.68–2.69 Å, 5 La at 3.22–3.56 Å, 4 Sn at 3.27–3.38 Å
Sn ×4 at 0.3737 0.0000 0.9416; neighbours 1 Co at 2.63 Å, 1 Sn at 2.96 Å, 7 La at 3.24–3.40 Å
Sn ×2 at 0.5000 0.5000 0.5000; neighbours 2 Co at 2.55 Å, 4 Sn at 3.27 Å, 6 La at 3.40–3.68 Å
Volume 280.7 Å³ per formula unit, formation energy -188 kcal/mol

### MoPd4
Space group R-3m (No. 166), 15 atoms in the conventional cell
Cell: a = 2.748 Å, c = 33.573 Å
Mo ×3 at 0.6667 0.3333 0.3333; neighbours 6 Pd at 2.71 Å, 6 Mo at 2.75 Å
Pd ×6 at 0.3333 0.6667 0.0654; neighbours 3 Mo at 2.71 Å, 9 Pd at 2.75–2.77 Å
Pd ×6 at 0.6667 0.3333 0.1330; neighbours 12 Pd at 2.75–2.77 Å
Volume 73.2 Å³ per formula unit, formation energy -6 kcal/mol

### Nd2S3O20
Space group P1 (No. 1), 50 atoms in the conventional cell
Cell: a = 5.998 Å, b = 6.099 Å, c = 21.455 Å, α = 92.00 °, β = 96.57 °, γ = 111.81 °
Nd ×1 at 0.4028 0.6789 0.6295; neighbours 8 O at 2.32–2.94 Å
Nd ×1 at 0.6445 0.2474 0.4089; neighbours 8 O at 2.31–2.99 Å
Nd ×1 at 0.6439 0.8415 0.9118; neighbours 7 O at 2.30–2.66 Å
Nd ×1 at 0.3970 0.2561 0.1307; neighbours 8 O at 2.30–3.00 Å
S ×1 at 0.2961 0.2109 0.9522; neighbours 4 O at 1.46 Å
S ×1 at 0.7347 0.8769 0.0904; neighbours 4 O at 1.46 Å
S ×1 at 0.7425 0.2945 0.5871; neighbours 4 O at 1.47 Å
S ×1 at 0.2975 0.6257 0.4528; neighbours 4 O at 1.46 Å
S ×1 at 0.5242 0.7933 0.7693; neighbours 4 O at 1.47 Å
S ×1 at 0.5687 0.2685 0.2687; neighbours 4 O at 1.47 Å
O ×1 at 0.9920 0.4184 0.8078; neighbours 1 O at 1.23 Å
O ×1 at 0.0161 0.4221 0.0839; neighbours 1 O at 1.27 Å, 1 Nd at 2.92 Å
O ×1 at 0.0520 0.8809 0.5984; neighbours 1 O at 1.27 Å, 1 Nd at 2.84 Å
O ×1 at 0.1264 0.1081 0.3525; neighbours 1 O at 1.26 Å, 1 Nd at 2.99 Å
O ×1 at 0.8992 0.5559 0.8248; neighbours 2 O at 1.23–1.30 Å
O ×1 at 0.9872 0.5264 0.0351; neighbours 2 O at 1.26–1.27 Å
O ×1 at 0.9981 0.9483 0.5453; neighbours 2 O at 1.26 Å
O ×1 at 0.9931 0.9028 0.3633; neighbours 2 O at 1.26 Å
O ×1 at 0.4225 0.4549 0.9376; neighbours 1 S at 1.46 Å, 1 Nd at 2.36 Å
O ×1 at 0.6334 0.6285 0.1048; neighbours 1 S at 1.47 Å, 1 Nd at 2.31 Å
O ×1 at 0.6064 0.4445 0.5990; neighbours 1 S at 1.47 Å, 1 Nd at 2.32 Å
O ×1 at 0.4422 0.4826 0.4437; neighbours 1 S at 1.46 Å, 1 Nd at 2.35 Å
O ×1 at 0.3121 0.1996 0.0206; neighbours 1 S at 1.47 Å, 1 Nd at 2.35 Å
O ×1 at 0.7266 0.8895 0.0220; neighbours 1 S at 1.47 Å, 1 Nd at 2.34 Å
O ×1 at 0.7351 0.2517 0.5191; neighbours 1 S at 1.47 Å, 1 Nd at 2.36 Å
O ×1 at 0.2948 0.6676 0.5204; neighbours 1 S at 1.47 Å, 1 Nd at 2.35 Å
O ×1 at 0.6466 0.0163 0.8094; neighbours 1 S at 1.47 Å, 1 Nd at 2.48 Å
O ×1 at 0.3214 0.1487 0.2340; neighbours 1 S at 1.48 Å, 1 Nd at 2.38 Å
O ×1 at 0.3044 0.7858 0.7287; neighbours 1 S at 1.48 Å, 1 Nd at 2.40 Å
O ×1 at 0.6478 0.0978 0.3030; neighbours 1 S at 1.48 Å, 1 Nd at 2.42 Å
O ×1 at 0.0401 0.1258 0.9246; neighbours 1 S at 1.47 Å, 1 Nd at 2.34 Å
O ×1 at 0.9872 0.9850 0.1203; neighbours 1 S at 1.46 Å, 1 Nd at 2.38 Å
O ×1 at 0.9959 0.4105 0.6162; neighbours 1 S at 1.47 Å, 1 Nd at 2.36 Å
O ×1 at 0.0471 0.5000 0.4219; neighbours 1 S at 1.47 Å, 1 Nd at 2.31 Å
O ×1 at 0.6347 0.0679 0.6145; neighbours 1 S at 1.47 Å, 1 Nd at 2.32 Å
O ×1 at 0.3981 0.8539 0.4256; neighbours 1 S at 1.47 Å, 1 Nd at 2.37 Å
O ×1 at 0.4084 0.0575 0.9257; neighbours 1 S at 1.47 Å, 1 Nd at 2.30 Å
O ×1 at 0.5892 0.0002 0.1144; neighbours 1 S at 1.47 Å, 1 Nd at 2.30 Å
O ×1 at 0.1381 0.1624 0.7265; neighbours 1 O at 1.21 Å
O ×1 at 0.2895 0.6214 0.2057; neighbours 1 O at 1.20 Å, 1 Nd at 3.00 Å
O ×1 at 0.3131 0.2587 0.7006; neighbours 1 O at 1.21 Å, 1 Nd at 2.94 Å
O ×1 at 0.2325 0.6341 0.2573; neighbours 1 O at 1.20 Å
O ×1 at 0.1699 0.0637 0.5164; neighbours 1 O at 1.26 Å
O ×1 at 0.8232 0.8872 0.3952; neighbours 1 O at 1.27 Å, 1 Nd at 2.80 Å
O ×1 at 0.9143 0.5991 0.8854; neighbours 1 O at 1.30 Å, 1 Nd at 2.66 Å
O ×1 at 0.1745 0.6651 0.0156; neighbours 1 O at 1.26 Å
O ×1 at 0.6794 0.7517 0.7253; neighbours 1 S at 1.48 Å, 1 Nd at 2.40 Å
O ×1 at 0.5736 0.4440 0.3188; neighbours 1 S at 1.48 Å, 1 Nd at 2.39 Å
O ×1 at 0.4608 0.6076 0.8142; neighbours 1 S at 1.48 Å, 1 Nd at 2.39 Å
O ×1 at 0.7209 0.3800 0.2208; neighbours 1 S at 1.47 Å, 1 Nd at 2.45 Å
Volume 360.6 Å³ per formula unit, formation energy -850 kcal/mol